## Relaxed crystal structure (calculated, machine-learned potential, ±0.05 eV per atom)

NdCu9In2
Space group P4/mbm (No. 127), 24 atoms in the conventional cell
Cell: a = 8.423 Å, c = 4.961 Å
Nd ×2 at 0.0000 0.0000 0.0000; neighbours 16 Cu at 3.08–3.34 Å, 4 In at 3.34 Å, 2 Nd at 4.96 Å
In ×4 at 0.1235 0.6235 0.0000; neighbours 12 Cu at 2.68–2.91 Å, 1 In at 2.94 Å, 2 Nd at 3.34 Å
Cu ×2 at 0.5000 0.0000 0.5000; neighbours 8 Cu at 2.44–2.53 Å, 4 In at 2.88 Å
Cu ×8 at 0.2063 0.0654 0.5000; neighbours 8 Cu at 2.53–2.72 Å, 2 In at 2.91 Å, 2 Nd at 3.08 Å
Cu ×8 at 0.6758 0.1758 0.2459; neighbours 7 Cu at 2.44–2.59 Å, 3 In at 2.68–2.84 Å, 2 Nd at 3.34 Å
Volume 176.0 Å³ per formula unit, formation energy -2.35 eV per formula unit

* * *

## Relaxed crystal structures (±0.7 kcal/mol per atom)

CaTe3O8
Space group C2/c (No. 15), 48 atoms in the conventional cell
Cell: a = 12.542 Å, b = 5.641 Å, c = 9.918 Å, β = 115.47 °
Ca ×4 at 0.5000 0.9407 0.7500; neighbours 8 O at 2.37–2.50 Å
Te ×4 at 0.5000 0.5000 0.5000; neighbours 6 O at 1.87–1.97 Å
Te ×8 at 0.2157 0.0867 0.3578; neighbours 5 O at 1.91–2.43 Å
O ×8 at 0.6860 0.1030 0.9105; neighbours 2 Te at 1.91–2.09 Å, 1 Ca at 2.37 Å
O ×8 at 0.6046 0.5924 0.9073; neighbours 2 Te at 1.95–1.97 Å, 1 Ca at 2.50 Å
O ×8 at 0.5805 0.2825 0.6625; neighbours 2 Te at 1.93–2.08 Å, 1 Ca at 2.50 Å
O ×8 at 0.0985 0.7577 0.1168; neighbours 2 Te at 1.87–2.43 Å, 1 Ca at 2.43 Å
Volume 158.4 Å³ per formula unit, formation energy −447 kcal/mol

Ba2In2Si3SO10
Space group Pca2_1 (No. 29), 72 atoms in the conventional cell
Cell: a = 22.969 Å, b = 5.280 Å, c = 8.735 Å
Ba ×4 at 0.2753 0.6431 0.6038; neighbours 8 O at 2.69–3.14 Å, 2 S at 3.26–3.37 Å
Ba ×4 at 0.0936 0.6276 0.7560; neighbours 8 O at 2.65–3.13 Å, 1 S at 3.22 Å
In ×4 at 0.4353 0.6192 0.7756; neighbours 5 O at 2.07–2.43 Å, 1 S at 2.52 Å
In ×4 at 0.3486 0.0472 0.9354; neighbours 4 O at 2.09–2.19 Å, 2 S at 2.42–2.86 Å
Si ×4 at 0.4878 0.1277 0.9988; neighbours 4 O at 1.61–1.65 Å
Si ×4 at 0.3929 0.1218 0.5610; neighbours 4 O at 1.60–1.64 Å
Si ×4 at 0.2040 0.1185 0.8102; neighbours 4 O at 1.59–1.67 Å
S ×4 at 0.3465 0.5047 0.9307; neighbours 3 In at 2.42–2.86 Å, 3 Ba at 3.22–3.37 Å
O ×4 at 0.4854 0.3241 0.8582; neighbours 1 Si at 1.61 Å, 1 In at 2.07 Å, 1 Ba at 2.65 Å
O ×4 at 0.3933 0.4236 0.5797; neighbours 1 Si at 1.60 Å, 1 In at 2.22 Å, 2 Ba at 2.96–3.04 Å
O ×4 at 0.2034 0.4199 0.8062; neighbours 1 Si at 1.59 Å, 3 Ba at 2.69–2.90 Å
O ×4 at 0.1613 0.0244 0.9535; neighbours 2 Si at 1.64–1.67 Å, 2 Ba at 2.81–3.13 Å
O ×4 at 0.0504 0.0174 0.9701; neighbours 2 Si at 1.62–1.65 Å, 1 Ba at 2.95 Å
O ×4 at 0.0114 0.2650 0.6638; neighbours 1 Si at 1.61 Å, 1 In at 2.09 Å, 1 Ba at 2.81 Å
O ×4 at 0.9364 0.0858 0.9896; neighbours 1 Si at 1.63 Å, 2 In at 2.19–2.43 Å, 1 Ba at 2.86 Å
O ×4 at 0.8839 0.0465 0.7142; neighbours 1 Si at 1.62 Å, 2 In at 2.15–2.19 Å, 1 Ba at 3.14 Å
O ×4 at 0.7652 0.0215 0.8459; neighbours 1 Si at 1.62 Å, 1 In at 2.10 Å, 2 Ba at 2.77–3.01 Å
O ×4 at 0.6777 0.0244 0.6605; neighbours 1 Si at 1.63 Å, 1 In at 2.09 Å, 2 Ba at 2.79–2.89 Å
Volume 264.8 Å³ per formula unit, formation energy −1188 kcal/mol

BaCaSmNbO6
Space group P222 (No. 16), 40 atoms in the conventional cell
Cell: a = 8.298 Å, b = 8.317 Å, c = 8.353 Å
Ba ×1 at 0.5000 0.0000 0.0000; neighbours 12 O at 2.81–3.13 Å
Ba ×1 at 0.0000 0.5000 0.5000; neighbours 12 O at 2.80–3.02 Å
Ba ×1 at 0.5000 0.0000 0.5000; neighbours 12 O at 2.66–3.53 Å
Ba ×1 at 0.0000 0.0000 0.0000; neighbours 12 O at 2.63–3.25 Å
Ca ×1 at 0.0000 0.5000 0.0000; neighbours 8 O at 2.41–2.79 Å
Ca ×1 at 0.0000 0.0000 0.5000; neighbours 8 O at 2.35–3.12 Å
Ca ×1 at 0.5000 0.5000 0.5000; neighbours 8 O at 2.38–2.99 Å
Ca ×1 at 0.5000 0.5000 0.0000; neighbours 4 O at 2.37 Å
Sm ×4 at 0.2493 0.7459 0.7475; neighbours 6 O at 2.25–2.31 Å
Nb ×4 at 0.7528 0.2581 0.2484; neighbours 6 O at 1.96–2.01 Å
O ×4 at 0.2086 0.7622 0.0160; neighbours 1 Nb at 1.97 Å, 1 Sm at 2.27 Å, 2 Ba at 2.63–3.13 Å, 1 Ca at 2.79 Å
O ×4 at 0.2886 0.0206 0.7381; neighbours 1 Nb at 2.01 Å, 1 Sm at 2.31 Å, 3 Ba at 2.66–3.25 Å, 1 Ca at 3.12 Å
O ×4 at 0.5184 0.6989 0.7971; neighbours 1 Nb at 2.01 Å, 1 Sm at 2.31 Å, 2 Ca at 2.37–2.99 Å, 2 Ba at 3.03–3.53 Å
O ×4 at 0.3003 0.7047 0.4799; neighbours 1 Nb at 2.01 Å, 1 Sm at 2.30 Å, 1 Ca at 2.38 Å, 2 Ba at 2.97–3.02 Å
O ×4 at 0.1856 0.4843 0.7792; neighbours 1 Nb at 1.96 Å, 1 Sm at 2.25 Å, 1 Ca at 2.41 Å, 1 Ba at 2.80 Å
O ×4 at 0.9805 0.7952 0.6930; neighbours 1 Nb at 2.00 Å, 1 Sm at 2.31 Å, 1 Ca at 2.35 Å, 2 Ba at 2.94–3.08 Å
Volume 144.1 Å³ per formula unit, formation energy −769 kcal/mol